## Relaxed crystal structures (calculated, ±0.07 eV/atom)

### YPd2Bi
Space group Fm-3m (No. 225), 16 atoms in the conventional cell
Cell: a = 6.802 Å
Y ×4 at 0.5000 0.5000 0.0000
Bi ×4 at 0.0000 0.0000 0.5000
Pd ×8 at 0.7500 0.7500 0.2500
Volume 78.7 Å³ per formula unit, formation energy -0.824 eV/atom

---

### KInNb4O12
Space group P1 (No. 1), 18 atoms in the conventional cell
Cell: a = 5.411 Å, b = 5.421 Å, c = 7.960 Å, α = 90.78 °, β = 90.62 °, γ = 90.28 °
K ×1 at 0.0226 0.0256 0.0033
Nb ×1 at 0.0042 0.5169 0.2348
Nb ×1 at 0.0266 0.4973 0.7410
Nb ×1 at 0.5163 0.9920 0.7332
Nb ×1 at 0.5138 0.0017 0.2328
In ×1 at 0.4818 0.4710 0.4744
O ×1 at 0.2047 0.7984 0.2649
O ×1 at 0.7865 0.2141 0.2711
O ×1 at 0.7848 0.2021 0.7570
O ×1 at 0.1989 0.7954 0.7601
O ×1 at 0.6866 0.6925 0.3102
O ×1 at 0.2940 0.2984 0.2297
O ×1 at 0.2835 0.2868 0.7873
O ×1 at 0.6709 0.6749 0.6744
O ×1 at 0.9531 0.5339 0.0074
O ×1 at 0.0879 0.4783 0.5056
O ×1 at 0.5350 0.9567 0.0055
O ×1 at 0.4677 0.0830 0.5070
Volume 233.4 Å³ per formula unit, formation energy -2.591 eV/atom

---

### Na2AgGaBr6
Space group Fm-3m (No. 225), 40 atoms in the conventional cell
Cell: a = 10.515 Å
Na ×8 at 0.7500 0.7500 0.2500
Ga ×4 at 0.5000 0.0000 0.0000
Ag ×4 at 0.0000 0.0000 0.0000
Br ×24 at 0.7384 0.0000 0.0000
Volume 290.6 Å³ per formula unit, formation energy -1.026 eV/atom

---

### LiPO4
Space group P1 (No. 1), 18 atoms in the conventional cell
Cell: a = 5.551 Å, b = 7.174 Å, c = 7.187 Å, α = 114.82 °, β = 106.39 °, γ = 99.10 °
Li ×1 at 0.3226 0.4825 0.7487
Li ×1 at 0.7337 0.2707 0.5405
Li ×1 at 0.4158 0.0890 0.6758
P ×1 at 0.0337 0.1647 0.8787
P ×1 at 0.9041 0.7399 0.8414
P ×1 at 0.0917 0.1142 0.2730
O ×1 at 0.1108 0.2379 0.1348
O ×1 at 0.0045 0.9130 0.7710
O ×1 at 0.0755 0.8747 0.1049
O ×1 at 0.2639 0.2694 0.8514
O ×1 at 0.0024 0.5574 0.7399
O ×1 at 0.3516 0.2075 0.4657
O ×1 at 0.7764 0.1914 0.7835
O ×1 at 0.6186 0.6961 0.7965
O ×1 at 0.8527 0.1152 0.3232
O ×1 at 0.6599 0.6143 0.2978
O ×1 at 0.2758 0.7481 0.4906
O ×1 at 0.5078 0.7138 0.2824
Volume 78.8 Å³ per formula unit, formation energy -1.983 eV/atom

---

### ThTi3
Space group I4/mmm (No. 139), 8 atoms in the conventional cell
Cell: a = 4.400 Å, c = 8.556 Å
Th ×2 at 0.0000 0.0000 0.0000
Ti ×4 at 0.0000 0.5000 0.2500
Ti ×2 at 0.5000 0.5000 0.0000
Volume 82.8 Å³ per formula unit, formation energy 0.197 eV/atom

---

### Y4Zr3O12
Space group P1 (No. 1), 19 atoms in the conventional cell
Cell: a = 6.351 Å, b = 6.358 Å, c = 6.363 Å, α = 98.81 °, β = 99.28 °, γ = 99.71 °
Y ×1 at 0.3021 0.6091 0.1389
Y ×1 at 0.8611 0.6896 0.3942
Y ×1 at 0.3932 0.8618 0.6938
Y ×1 at 0.6948 0.3906 0.8627
Zr ×1 at 0.0043 0.0035 0.0015
Zr ×1 at 0.1416 0.3076 0.6088
Zr ×1 at 0.6143 0.1387 0.3029
O ×1 at 0.9471 0.0925 0.3196
O ×1 at 0.3210 0.9636 0.0907
O ×1 at 0.0721 0.3148 0.9237
O ×1 at 0.0562 0.9312 0.6865
O ×1 at 0.6832 0.0548 0.9439
O ×1 at 0.9288 0.6892 0.0564
O ×1 at 0.4069 0.5588 0.8172
O ×1 at 0.8234 0.3917 0.5619
O ×1 at 0.5746 0.8375 0.4122
O ×1 at 0.5799 0.4178 0.1876
O ×1 at 0.1782 0.5646 0.4371
O ×1 at 0.4171 0.1826 0.5605
Volume 245.6 Å³ per formula unit, formation energy -3.928 eV/atom

---

### MgBi4O9
Space group P2/c (No. 13), 28 atoms in the conventional cell
Cell: a = 8.207 Å, b = 5.635 Å, c = 11.030 Å, β = 130.17 °
Mg ×2 at 0.5000 0.2268 0.2500
Bi ×4 at 0.8733 0.7671 0.3509
Bi ×4 at 0.2993 0.3072 0.4474
O ×2 at 0.0000 0.4356 0.2500
O ×4 at 0.7500 0.0382 0.9518
O ×4 at 0.3119 0.8843 0.7992
O ×4 at 0.3720 0.6387 0.3864
O ×4 at 0.2588 0.4898 0.0867
Volume 194.9 Å³ per formula unit, formation energy -1.251 eV/atom

---

### AlH3O3
Space group Pnnm (No. 58), 56 atoms in the conventional cell
Cell: a = 4.846 Å, b = 9.632 Å, c = 8.902 Å
Al ×4 at 0.5000 0.0000 0.3352
Al ×4 at 0.0000 0.0000 0.1602
H ×8 at 0.0463 0.8831 0.3932
H ×8 at 0.6942 0.7971 0.8058
H ×4 at 0.3456 0.8956 0.0000
H ×4 at 0.6234 0.7976 0.5000
O ×8 at 0.1799 0.8885 0.3132
O ×8 at 0.6783 0.8973 0.8153
O ×4 at 0.1456 0.8932 0.0000
O ×4 at 0.6532 0.8980 0.5000
Volume 51.9 Å³ per formula unit, formation energy -1.981 eV/atom


## Relaxed crystal structures (±3 kJ/mol per atom)

### OsRe2Se4Cl2
Space group P-1 (No. 2), 36 atoms in the conventional cell
Cell: a = 8.807 Å, b = 8.815 Å, c = 11.918 Å, α = 88.12 °, β = 85.17 °, γ = 63.64 °
Re ×2 at 0.6348 0.3460 0.3904; neighbours 5 Se at 2.50–2.58 Å, 2 Re at 2.60 Å, 2 Os at 2.63 Å
Re ×2 at 0.6755 0.4169 0.5923; neighbours 1 Cl at 2.43 Å, 4 Se at 2.51 Å, 2 Re at 2.60 Å, 2 Os at 2.62 Å
Re ×2 at 0.9595 0.1258 0.8687; neighbours 1 Cl at 2.44 Å, 4 Se at 2.49–2.52 Å, 2 Re at 2.60–2.64 Å, 2 Os at 2.63–2.65 Å
Re ×2 at 0.0119 0.1762 0.0724; neighbours 1 Cl at 2.35 Å, 4 Se at 2.49–2.52 Å, 2 Re at 2.60–2.64 Å, 2 Os at 2.63 Å
Os ×2 at 0.5741 0.6577 0.4402; neighbours 1 Cl at 2.35 Å, 4 Se at 2.49–2.51 Å, 4 Re at 2.62 Å
Os ×2 at 0.7652 0.0941 0.0385; neighbours 1 Cl at 2.35 Å, 4 Se at 2.49 Å, 4 Re at 2.63–2.65 Å
Se ×2 at 0.7492 0.3747 0.9801; neighbours 2 Re at 2.49–2.52 Å, 1 Os at 2.49 Å
Se ×2 at 0.5335 0.5788 0.2487; neighbours 2 Re at 2.50–2.52 Å, 1 Os at 2.51 Å
Se ×2 at 0.7285 0.0396 0.8415; neighbours 1 Os at 2.49 Å, 2 Re at 2.51 Å
Se ×2 at 0.8028 0.8054 0.0923; neighbours 1 Os at 2.49 Å, 2 Re at 2.49 Å
Se ×2 at 0.2719 0.8769 0.4603; neighbours 1 Os at 2.50 Å, 2 Re at 2.51 Å
Se ×2 at 0.6110 0.7170 0.6361; neighbours 1 Os at 2.49 Å, 2 Re at 2.51 Å
Se ×2 at 0.8249 0.1395 0.2318; neighbours 1 Os at 2.49 Å, 3 Re at 2.52–2.58 Å
Se ×2 at 0.8688 0.4232 0.4272; neighbours 1 Os at 2.49 Å, 2 Re at 2.51 Å
Cl ×2 at 0.0289 0.4007 0.1634; neighbours 1 Re at 2.35 Å
Cl ×2 at 0.9238 0.3020 0.7010; neighbours 2 Re at 2.43 Å
Cl ×2 at 0.4706 0.2119 0.0875; neighbours 1 Os at 2.35 Å
Cl ×2 at 0.6580 0.8621 0.3666; neighbours 1 Os at 2.35 Å
Volume 206.5 Å³ per formula unit, formation energy -454 kJ/mol

### FeSO8
Space group P-1 (No. 2), 40 atoms in the conventional cell
Cell: a = 6.704 Å, b = 8.509 Å, c = 10.844 Å, α = 110.02 °, β = 94.18 °, γ = 101.47 °
Fe ×2 at 0.1672 0.9904 0.9040; neighbours 6 O at 1.91–2.32 Å
Fe ×2 at 0.2951 0.2766 0.2268; neighbours 5 O at 1.61–2.22 Å
S ×2 at 0.0305 0.7709 0.6007; neighbours 4 O at 1.42–1.59 Å
S ×2 at 0.4015 0.7299 0.9787; neighbours 4 O at 1.42–1.51 Å
O ×2 at 0.1049 0.3365 0.3273; neighbours 1 S at 1.59 Å, 1 Fe at 1.78 Å
O ×2 at 0.1024 0.1959 0.4906; neighbours 1 S at 1.42 Å
O ×2 at 0.1298 0.9348 0.7165; neighbours 1 S at 1.51 Å, 1 Fe at 1.91 Å
O ×2 at 0.1774 0.6741 0.5526; neighbours 1 S at 1.42 Å
O ×2 at 0.4527 0.1142 0.9243; neighbours 1 S at 1.48 Å, 1 Fe at 1.95 Å
O ×2 at 0.4800 0.3543 0.1279; neighbours 1 S at 1.51 Å, 1 Fe at 1.86 Å
O ×2 at 0.3166 0.6097 0.0358; neighbours 1 S at 1.42 Å
O ×2 at 0.2410 0.7857 0.9143; neighbours 1 S at 1.48 Å, 1 Fe at 1.94 Å
O ×2 at 0.1286 0.1106 0.0914; neighbours 3 Fe at 1.76–2.01 Å
O ×2 at 0.6754 0.3603 0.7081; neighbours 1 O at 1.25 Å
O ×2 at 0.5021 0.5093 0.3793; neighbours 1 O at 1.28 Å, 1 Fe at 2.22 Å
O ×2 at 0.9078 0.6029 0.2223; neighbours 1 O at 1.24 Å
O ×2 at 0.5323 0.3485 0.6228; neighbours 2 O at 1.25–1.28 Å
O ×2 at 0.0671 0.2305 0.8897; neighbours 1 O at 1.29 Å, 1 Fe at 2.32 Å
O ×2 at 0.8444 0.7167 0.1957; neighbours 2 O at 1.24–1.29 Å
O ×2 at 0.4058 0.1667 0.2927; neighbours 1 Fe at 1.61 Å
Volume 140.7 Å³ per formula unit, formation energy -720 kJ/mol